Relaxed crystal structure (computed, ±5 kJ/mol per atom)

### PrZnIn
Space group P6_3mc (No. 186), 6 atoms in the conventional cell
Cell: a = 4.686 Å, c = 7.544 Å
Pr ×2; neighbours 6 Zn at 3.12–3.50 Å, 6 In at 3.19–3.41 Å, 8 Pr at 3.77–4.69 Å
Zn ×2; neighbours 4 In at 2.76–3.24 Å, 6 Pr at 3.12–3.50 Å
In ×2; neighbours 4 Zn at 2.76–3.24 Å, 6 Pr at 3.19–3.41 Å
Volume 71.7 Å³ per formula unit, formation energy -172 kJ/mol
Same arrangement of atoms: NdZnIn, HoAgSn, LaAuPb, NdZnTl

---

Relaxed crystal structures (±0.05 eV/atom)

Er2Ni5Al5
Space group Pm (No. 6), 36 atoms in the conventional cell
Cell: a = 8.800 Å, b = 4.047 Å, c = 15.329 Å, β = 90.20 °
Er ×1 at 0.0008 0.0000 0.6636; neighbours 8 Ni at 3.01–3.10 Å, 10 Al at 3.06–3.28 Å, 2 Er at 4.05 Å
Er ×1 at 0.5047 0.0000 0.1650; neighbours 7 Ni at 3.00–3.13 Å, 11 Al at 3.06–3.30 Å, 2 Er at 4.05 Å
Er ×1 at 0.5029 0.0000 0.8301; neighbours 8 Ni at 2.99–3.12 Å, 10 Al at 3.05–3.28 Å, 2 Er at 4.05 Å
Er ×1 at 0.0052 0.0000 0.3367; neighbours 7 Ni at 3.02–3.13 Å, 11 Al at 3.07–3.30 Å, 2 Er at 4.05 Å
Er ×1 at 0.9873 0.5000 0.9987; neighbours 8 Ni at 2.75–3.27 Å, 10 Al at 3.20–3.41 Å, 2 Er at 4.05 Å
Er ×1 at 0.4972 0.5000 0.5057; neighbours 10 Ni at 2.75–3.31 Å, 8 Al at 3.13–3.39 Å, 2 Er at 4.05 Å
Al ×1 at 0.5083 0.5000 0.9987; neighbours 6 Ni at 2.40–2.61 Å, 2 Al at 2.74 Å, 4 Er at 3.25–3.28 Å
Al ×1 at 0.0105 0.5000 0.4986; neighbours 6 Ni at 2.39–2.62 Å, 2 Al at 2.83 Å, 4 Er at 3.20–3.24 Å
Al ×1 at 0.7478 0.5000 0.7426; neighbours 6 Ni at 2.38–2.62 Å, 2 Al at 2.82 Å, 4 Er at 3.25 Å
Al ×1 at 0.2552 0.5000 0.2487; neighbours 4 Ni at 2.43–2.46 Å, 4 Al at 2.71–2.79 Å, 4 Er at 3.25–3.28 Å
Al ×1 at 0.2475 0.5000 0.7516; neighbours 4 Ni at 2.41–2.44 Å, 4 Al at 2.69–2.83 Å, 4 Er at 3.25 Å
Al ×1 at 0.7549 0.5000 0.2525; neighbours 4 Ni at 2.43–2.46 Å, 4 Al at 2.70–2.78 Å, 4 Er at 3.25–3.27 Å
Al ×1 at 0.1496 0.0000 0.1482; neighbours 4 Ni at 2.46 Å, 4 Al at 2.64–2.71 Å, 4 Er at 3.13–3.37 Å
Al ×1 at 0.1458 0.0000 0.8515; neighbours 4 Ni at 2.48 Å, 4 Al at 2.63–2.69 Å, 4 Er at 3.15–3.34 Å
Al ×1 at 0.6514 0.0000 0.3522; neighbours 4 Ni at 2.46 Å, 4 Al at 2.64–2.70 Å, 4 Er at 3.12–3.39 Å
Al ×1 at 0.2988 0.0000 0.9991; neighbours 4 Ni at 2.45 Å, 4 Al at 2.63–2.74 Å, 4 Er at 3.12–3.41 Å
Al ×1 at 0.7862 0.0000 0.5061; neighbours 5 Ni at 2.39–2.52 Å, 3 Al at 2.64–2.83 Å, 4 Er at 3.06–3.25 Å
Al ×1 at 0.8462 0.0000 0.8581; neighbours 5 Ni at 2.40–2.54 Å, 3 Al at 2.64–2.82 Å, 4 Er at 3.05–3.28 Å
Al ×1 at 0.3520 0.0000 0.3609; neighbours 5 Ni at 2.40–2.54 Å, 3 Al at 2.64–2.79 Å, 4 Er at 3.07–3.30 Å
Al ×1 at 0.3598 0.0000 0.6402; neighbours 6 Ni at 2.44–2.56 Å, 2 Al at 2.83 Å, 4 Er at 3.13–3.18 Å
Al ×1 at 0.8492 0.0000 0.1405; neighbours 5 Ni at 2.41–2.56 Å, 3 Al at 2.65–2.78 Å, 4 Er at 3.06–3.30 Å
Ni ×1 at 0.9946 0.5000 0.8162; neighbours 6 Al at 2.44–2.49 Å, 2 Ni at 2.74–2.83 Å, 3 Er at 2.80–3.09 Å
Ni ×1 at 0.5020 0.5000 0.3210; neighbours 6 Al at 2.44–2.49 Å, 2 Ni at 2.74–2.77 Å, 3 Er at 2.83–3.13 Å
Ni ×1 at 0.2258 0.5000 0.5951; neighbours 4 Al at 2.40–2.44 Å, 4 Ni at 2.50–2.89 Å, 3 Er at 2.76–3.02 Å
Ni ×1 at 0.7241 0.5000 0.0950; neighbours 4 Al at 2.40–2.43 Å, 4 Ni at 2.52–2.97 Å, 3 Er at 2.75–3.00 Å
Ni ×1 at 0.7825 0.5000 0.5890; neighbours 4 Al at 2.38–2.44 Å, 4 Ni at 2.52–2.93 Å, 3 Er at 2.81–3.01 Å
Ni ×1 at 0.2735 0.5000 0.0887; neighbours 6 Al at 2.46–2.49 Å, 2 Ni at 2.74–2.79 Å, 3 Er at 2.87–3.10 Å
Ni ×1 at 0.4945 0.5000 0.6849; neighbours 4 Al at 2.40–2.44 Å, 4 Ni at 2.50–2.93 Å, 3 Er at 2.75–3.01 Å
Ni ×1 at 0.0011 0.5000 0.1811; neighbours 6 Al at 2.43–2.50 Å, 2 Ni at 2.77–2.79 Å, 3 Er at 2.80–3.13 Å
Ni ×1 at 0.7208 0.5000 0.9010; neighbours 4 Al at 2.40–2.44 Å, 4 Ni at 2.53–2.97 Å, 3 Er at 2.78–2.99 Å
Ni ×1 at 0.2292 0.5000 0.4066; neighbours 4 Al at 2.39–2.43 Å, 4 Ni at 2.50–2.89 Å, 3 Er at 2.80–3.02 Å
Ni ×1 at 0.2723 0.5000 0.9099; neighbours 6 Al at 2.44–2.48 Å, 2 Ni at 2.74–2.83 Å, 3 Er at 2.86–3.12 Å
Ni ×1 at 0.7746 0.5000 0.4124; neighbours 6 Al at 2.46–2.48 Å, 2 Ni at 2.71–2.77 Å, 3 Er at 2.83–3.09 Å
Ni ×1 at 0.1993 0.0000 0.5011; neighbours 4 Ni at 2.50 Å, 4 Al at 2.54–2.62 Å, 4 Er at 3.04–3.31 Å
Ni ×1 at 0.6947 0.0000 0.9988; neighbours 4 Ni at 2.52 Å, 4 Al at 2.54–2.61 Å, 4 Er at 3.05–3.27 Å
Ni ×1 at 0.6498 0.0000 0.6501; neighbours 4 Ni at 2.50–2.52 Å, 4 Al at 2.52–2.62 Å, 4 Er at 3.05–3.28 Å
Volume 182.0 Å³ per formula unit, formation energy -0.635 eV/atom

Ag3Au13Te32
Space group C2 (No. 5), 96 atoms in the conventional cell
Cell: a = 33.114 Å, b = 8.857 Å, c = 8.810 Å, β = 90.05 °
Ag ×4 at 0.6251 0.6902 0.3162; neighbours 6 Te at 2.72–3.23 Å
Ag ×2 at 0.5000 0.2050 0.0000; neighbours 6 Te at 2.72–3.19 Å
Te ×4 at 0.5637 0.9688 0.3629; neighbours 2 Au at 2.67–2.94 Å, 1 Te at 2.82 Å, 1 Ag at 3.22 Å
Te ×4 at 0.5630 0.4604 0.3615; neighbours 2 Au at 2.68–3.06 Å, 1 Te at 2.87 Å, 1 Ag at 2.92 Å
Te ×4 at 0.6863 0.9701 0.3630; neighbours 2 Au at 2.67–2.94 Å, 1 Te at 2.85 Å, 1 Ag at 3.23 Å
Te ×4 at 0.6866 0.4604 0.3619; neighbours 2 Au at 2.69–3.06 Å, 1 Te at 2.88 Å, 1 Ag at 2.91 Å
Te ×4 at 0.6247 0.2225 0.0213; neighbours 1 Au at 2.67 Å, 2 Te at 2.88 Å
Te ×4 at 0.6259 0.7228 0.0098; neighbours 1 Ag at 2.72 Å, 2 Te at 2.85–2.86 Å
Te ×4 at 0.6257 0.7646 0.6179; neighbours 2 Au at 2.68 Å, 1 Ag at 2.74 Å
Te ×4 at 0.6249 0.2587 0.6243; neighbours 5 Au at 2.68–3.42 Å
Te ×4 at 0.5037 0.1547 0.6961; neighbours 2 Au at 2.68–3.31 Å, 1 Ag at 2.72 Å, 1 Te at 2.82 Å
Te ×4 at 0.5040 0.6581 0.6976; neighbours 3 Au at 2.68–3.27 Å, 1 Te at 2.87 Å
Te ×4 at 0.7469 0.1608 0.6979; neighbours 3 Au at 2.67–3.27 Å, 1 Te at 2.88 Å
Te ×4 at 0.7457 0.6586 0.6995; neighbours 3 Au at 2.68–3.28 Å, 1 Te at 2.85 Å
Te ×4 at 0.5606 0.4374 0.9683; neighbours 2 Au at 2.67–3.04 Å, 1 Te at 2.89 Å, 1 Ag at 2.89 Å
Te ×4 at 0.5608 0.9279 0.9668; neighbours 2 Au at 2.67–2.91 Å, 1 Te at 2.85 Å, 1 Ag at 3.19 Å
Te ×4 at 0.6896 0.4336 0.9707; neighbours 3 Au at 2.68–3.05 Å, 1 Te at 2.88 Å
Te ×4 at 0.6900 0.9352 0.9684; neighbours 3 Au at 2.67–3.07 Å, 1 Te at 2.86 Å
Au ×4 at 0.5631 0.9513 0.6653; neighbours 6 Te at 2.67–3.42 Å
Au ×4 at 0.5632 0.4527 0.6654; neighbours 5 Te at 2.67–3.31 Å
Au ×4 at 0.6874 0.9567 0.6661; neighbours 6 Te at 2.67–3.40 Å
Au ×4 at 0.6867 0.4517 0.6668; neighbours 5 Te at 2.68–3.27 Å
Au ×4 at 0.6249 0.2061 0.3244; neighbours 6 Te at 2.67–3.06 Å
Au ×2 at 0.5000 0.6926 0.0000; neighbours 6 Te at 2.68–3.04 Å
Au ×4 at 0.7493 0.6949 0.0008; neighbours 6 Te at 2.67–3.07 Å
Volume 1292.1 Å³ per formula unit, formation energy -0.030 eV/atom